# Crystal structures (computed, ±0.05 eV/atom)

### TiFeCoGa
Space group F-43m (No. 216), 16 atoms in the conventional cell
Cell: a = 5.807 Å
Ti ×4 at 0.5000 0.5000 0.5000; neighbours 4 Co at 2.51 Å, 4 Fe at 2.51 Å, 6 Ga at 2.90 Å
Ga ×4 at 0.5000 0.0000 0.5000; neighbours 4 Fe at 2.51 Å, 4 Co at 2.51 Å, 6 Ti at 2.90 Å
Fe ×4 at 0.2500 0.7500 0.2500; neighbours 4 Ga at 2.51 Å, 4 Ti at 2.51 Å, 6 Co at 2.90 Å
Co ×4 at 0.7500 0.7500 0.2500; neighbours 4 Ga at 2.51 Å, 4 Ti at 2.51 Å, 6 Fe at 2.90 Å
Volume 49.0 Å³ per formula unit, formation energy -0.486 eV/atom
Same arrangement of atoms: VFeCoGa, MnNiPdSn, LiMgPtSn, LiMgPdSb

---

### VFeCoGa
Space group F-43m (No. 216), 16 atoms in the conventional cell
Cell: a = 5.745 Å
V ×4 at 0.5000 0.5000 0.5000; neighbours 4 Co at 2.49 Å, 4 Fe at 2.49 Å, 6 Ga at 2.87 Å
Ga ×4 at 0.0000 0.0000 0.0000; neighbours 4 Fe at 2.49 Å, 4 Co at 2.49 Å, 6 V at 2.87 Å
Fe ×4 at 0.2500 0.7500 0.2500; neighbours 4 Ga at 2.49 Å, 4 V at 2.49 Å, 6 Co at 2.87 Å
Co ×4 at 0.2500 0.7500 0.7500; neighbours 4 Ga at 2.49 Å, 4 V at 2.49 Å, 6 Fe at 2.87 Å
Volume 47.4 Å³ per formula unit, formation energy -0.280 eV/atom
Same arrangement of atoms: MnNiPdSn, LiMgPtSn, TiFeCoGa, YPdAuIn

---

### VFeCo4Ga2
Space group R-3m (No. 166), 24 atoms in the conventional cell
Cell: a = 4.053 Å, c = 19.830 Å
V ×3 at 0.3333 0.6667 0.1667; neighbours 8 Co at 2.47 Å, 6 Ga at 2.87 Å
Ga ×6 at 0.6667 0.3333 0.0832; neighbours 8 Co at 2.47 Å, 3 Fe at 2.86 Å, 3 V at 2.87 Å
Fe ×3 at 0.0000 0.0000 0.0000; neighbours 8 Co at 2.48 Å, 6 Ga at 2.86 Å
Co ×6 at 0.3333 0.6667 0.0421; neighbours 1 V at 2.47 Å, 4 Ga at 2.48 Å, 3 Fe at 2.48 Å, 6 Co at 2.87 Å
Co ×6 at 0.6667 0.3333 0.2079; neighbours 4 Ga at 2.47 Å, 3 V at 2.48 Å, 1 Fe at 2.49 Å, 6 Co at 2.85 Å
Volume 94.0 Å³ per formula unit, formation energy -0.297 eV/atom
Same arrangement of atoms: Mn2Cu4InSn, CrMnNi4Sn2, Mn2Pd4InSn, Mn2Pd4InSb

---

### ZrFeCo5Ga6
Space group Imm2 (No. 44), 26 atoms in the conventional cell
Cell: a = 5.003 Å, b = 8.079 Å, c = 8.569 Å
Zr ×2 at 0.5000 0.0000 0.4999; neighbours 6 Co at 2.84–3.11 Å, 12 Ga at 3.01–3.21 Å, 2 Fe at 3.17 Å
Ga ×8 at 0.2493 0.7532 0.7512; neighbours 5 Co at 2.37–2.61 Å, 1 Fe at 2.41 Å, 4 Ga at 2.49–2.51 Å, 2 Zr at 3.19–3.21 Å
Ga ×4 at 0.5000 0.7066 0.9998; neighbours 5 Co at 2.50–2.76 Å, 4 Ga at 2.50 Å, 1 Fe at 2.57 Å, 2 Zr at 3.01 Å
Fe ×2 at 0.0000 0.0000 0.2723; neighbours 6 Ga at 2.41–2.57 Å, 4 Co at 2.60–2.74 Å, 2 Zr at 3.17 Å
Co ×2 at 0.5000 0.0000 0.1426; neighbours 5 Co at 2.43–3.02 Å, 6 Ga at 2.57–2.67 Å, 2 Fe at 2.74 Å, 1 Zr at 3.06 Å
Co ×2 at 0.5000 0.0000 0.8589; neighbours 7 Co at 2.43–3.04 Å, 6 Ga at 2.53–2.66 Å, 1 Zr at 3.08 Å
Co ×4 at 0.0000 0.1488 0.0026; neighbours 6 Co at 2.40–3.04 Å, 1 Fe at 2.60 Å, 6 Ga at 2.61–2.76 Å, 1 Zr at 2.84 Å
Co ×2 at 0.0000 0.0000 0.7165; neighbours 6 Ga at 2.37–2.50 Å, 4 Co at 2.73–2.78 Å, 2 Zr at 3.11 Å
Volume 173.2 Å³ per formula unit, formation energy -0.106 eV/atom

---

### ZrFe5CoGa6
Space group Imm2 (No. 44), 26 atoms in the conventional cell
Cell: a = 5.005 Å, b = 8.335 Å, c = 8.627 Å
Zr ×2 at 0.0000 0.5000 0.9963; neighbours 12 Ga at 3.01–3.29 Å, 7 Fe at 3.02–3.22 Å, 1 Co at 3.10 Å
Ga ×8 at 0.7514 0.2547 0.7488; neighbours 5 Fe at 2.42–2.68 Å, 4 Ga at 2.49–2.54 Å, 1 Co at 2.58 Å, 2 Zr at 3.21–3.29 Å
Ga ×4 at 0.0000 0.7996 0.5003; neighbours 4 Ga at 2.52–2.54 Å, 5 Fe at 2.53–2.84 Å, 1 Co at 2.76 Å, 2 Zr at 3.01 Å
Fe ×2 at 0.0000 0.5000 0.3611; neighbours 1 Co at 2.38 Å, 6 Ga at 2.65–2.77 Å, 6 Fe at 2.74–3.00 Å, 1 Zr at 3.15 Å
Fe ×4 at 0.5000 0.3625 0.4991; neighbours 5 Fe at 2.29–3.00 Å, 6 Ga at 2.65–2.84 Å, 2 Co at 3.00 Å, 1 Zr at 3.02 Å
Fe ×2 at 0.5000 0.5000 0.2310; neighbours 6 Ga at 2.47–2.60 Å, 4 Fe at 2.58–2.74 Å, 2 Zr at 3.22 Å
Fe ×2 at 0.5000 0.5000 0.7798; neighbours 6 Ga at 2.42–2.53 Å, 2 Fe at 2.68 Å, 2 Co at 2.79 Å, 2 Zr at 3.12 Å
Co ×2 at 0.0000 0.5000 0.6375; neighbours 7 Fe at 2.38–3.00 Å, 6 Ga at 2.58–2.76 Å, 1 Zr at 3.10 Å
Volume 180.0 Å³ per formula unit, formation energy -0.073 eV/atom

---

### SrCoGdFeO6
Space group F-43m (No. 216), 40 atoms in the conventional cell
Cell: a = 7.562 Å
Sr ×4 at 0.7500 0.2500 0.2500; neighbours 12 O at 2.67 Å
Gd ×4 at 0.7500 0.7500 0.2500; neighbours 12 O at 2.67 Å
Fe ×4 at 0.5000 0.0000 0.0000; neighbours 6 O at 1.92 Å
Co ×4 at 0.5000 0.5000 0.0000; neighbours 6 O at 1.86 Å
O ×24 at 0.0000 0.0000 0.2456; neighbours 1 Co at 1.86 Å, 1 Fe at 1.92 Å, 2 Gd at 2.67 Å, 2 Sr at 2.67 Å
Volume 108.1 Å³ per formula unit, formation energy -2.331 eV/atom
Same arrangement of atoms: BaSmEuWO6, BaSrCaMoO6, EuHfZrSnO6, KCaBiZrO6

* * *

# Crystal structure (±5 kJ/mol per atom)

HoFeCo
Space group Imma (No. 74), 12 atoms in the conventional cell
Cell: a = 5.077 Å, b = 5.229 Å, c = 7.105 Å
Ho ×4 at 0.0000 0.2500 0.3742; neighbours 6 Fe at 2.96–3.04 Å, 6 Co at 2.96–2.99 Å, 4 Ho at 3.09–3.17 Å
Fe ×4 at 0.7500 0.7500 0.2500; neighbours 2 Fe at 2.54 Å, 4 Co at 2.54 Å, 6 Ho at 2.96–3.04 Å
Co ×4 at 0.5000 0.5000 0.5000; neighbours 4 Fe at 2.54 Å, 2 Co at 2.61 Å, 6 Ho at 2.96–2.99 Å
Volume 47.2 Å³ per formula unit, formation energy -51 kJ/mol